Relaxed crystal structure (calculated, from a machine-learned potential, ±1.2 kcal/mol per atom)

### TiPt3
Space group P-3m1 (No. 164), 28 atoms in the conventional cell
Cell: a = 5.507 Å, c = 15.758 Å
Ti ×2 at 0.0000 0.0000 0.7189; neighbours 12 Pt at 2.70–2.82 Å, 6 Ti at 3.85–3.95 Å
Ti ×2 at 0.6667 0.3333 0.8566; neighbours 12 Pt at 2.75 Å, 6 Ti at 3.85–3.90 Å
Ti ×2 at 0.6667 0.3333 0.4297; neighbours 12 Pt at 2.74–2.76 Å, 6 Ti at 3.87–3.95 Å
Ti ×1 at 0.0000 0.0000 0.0000; neighbours 12 Pt at 2.75 Å, 6 Ti at 3.90 Å
Pt ×6 at 0.8334 0.6667 0.5711; neighbours 4 Ti at 2.74–2.82 Å, 8 Pt at 2.75 Å
Pt ×6 at 0.1671 0.3342 0.8569; neighbours 4 Ti at 2.70–2.76 Å, 8 Pt at 2.75–2.76 Å
Pt ×6 at 0.5003 0.0006 0.7134; neighbours 8 Pt at 2.75–2.76 Å, 4 Ti at 2.76 Å
Pt ×3 at 0.5000 0.0000 0.0000; neighbours 8 Pt at 2.75 Å, 4 Ti at 2.75 Å
Volume 59.1 Å³ per formula unit, formation energy -78 kcal/mol

* * *

Relaxed crystal structures (±0.05 eV/atom)

### TiPt3
Space group Pm-3m (No. 221), 4 atoms in the conventional cell
Cell: a = 3.895 Å
Ti ×1; neighbours 12 Pt at 2.75 Å, 6 Ti at 3.90 Å
Pt ×3; neighbours 4 Ti at 2.75 Å, 8 Pt at 2.75 Å
Volume 59.1 Å³ per formula unit, formation energy -0.848 eV/atom
Same arrangement of atoms: ZrRh3, CsAc3, NbNi3, TiZn3

---

### TiPt3
Space group P6_3/mmc (No. 194), 8 atoms in the conventional cell
Cell: a = 5.519 Å, c = 4.485 Å
Ti ×2; neighbours 12 Pt at 2.75 Å, 6 Ti at 3.90 Å
Pt ×6; neighbours 4 Ti at 2.75 Å, 8 Pt at 2.75 Å
Volume 59.1 Å³ per formula unit, formation energy -0.833 eV/atom
Same arrangement of atoms: Mg3Pm, TmZr3, ThZr3

---

### Ti3Pt
Space group Pm-3n (No. 223), 8 atoms in the conventional cell
Cell: a = 5.022 Å
Ti ×6; neighbours 10 Ti at 2.51–3.08 Å, 4 Pt at 2.81 Å
Pt ×2; neighbours 12 Ti at 2.81 Å
Volume 63.3 Å³ per formula unit, formation energy -0.613 eV/atom
Same arrangement of atoms: Cr3Pt, IrTl3, Cr3Si, V3Ga

---

### TiPt2Zn
Space group Fm-3m (No. 225), 16 atoms in the conventional cell
Cell: a = 6.183 Å
Ti ×4; neighbours 8 Pt at 2.68 Å, 6 Zn at 3.09 Å
Zn ×4; neighbours 8 Pt at 2.68 Å, 6 Ti at 3.09 Å
Pt ×8; neighbours 4 Ti at 2.68 Å, 4 Zn at 2.68 Å, 6 Pt at 3.09 Å
Volume 59.1 Å³ per formula unit, formation energy -0.752 eV/atom
Same arrangement of atoms: Hf2RuRh, MgScAg2, HfTaRe2, V2RuOs

---

### PtTl
Space group P-62m (No. 189), 6 atoms in the conventional cell
Cell: a = 5.614 Å, c = 4.205 Å
Tl ×3; neighbours 6 Pt at 2.71–2.89 Å, 6 Tl at 3.04–3.34 Å
Pt ×3; neighbours 6 Tl at 2.71–2.89 Å, 4 Pt at 3.03 Å
Volume 38.3 Å³ per formula unit, formation energy 0.057 eV/atom

---

### Pt3Tl2
Space group P6_3/mmc (No. 194), 20 atoms in the conventional cell
Cell: a = 5.618 Å, c = 13.851 Å
Tl ×2; neighbours 6 Pt at 2.79 Å, 3 Tl at 3.24 Å
Tl ×2; neighbours 6 Pt at 2.80 Å, 3 Tl at 3.24 Å
Tl ×4; neighbours 9 Pt at 2.81–2.98 Å
Pt ×12; neighbours 5 Tl at 2.79–2.98 Å, 6 Pt at 2.80–2.88 Å
Volume 94.7 Å³ per formula unit, formation energy -0.158 eV/atom
Same arrangement of atoms: Pt3In2